## Crystal structures (calculated, ±0.03 eV per atom)

### FeO
Space group C2/c (No. 15), 16 atoms in the conventional cell
Cell: a = 10.081 Å, b = 3.059 Å, c = 5.261 Å, β = 101.28 °
Fe ×4 at 0.0000 0.7344 0.2500; neighbours 6 O at 2.04–2.22 Å
Fe ×4 at 0.2500 0.2500 0.5000; neighbours 6 O at 2.07–2.21 Å
O ×8 at 0.1256 0.2294 0.1052; neighbours 6 Fe at 2.04–2.22 Å
Volume 19.9 Å³ per formula unit, formation energy -2.75 eV per formula unit

---

### Fe25O32
Space group P1 (No. 1), 57 atoms in the conventional cell
Cell: a = 2.885 Å, b = 14.919 Å, c = 14.928 Å, α = 119.82 °, β = 90.05 °, γ = 90.02 °
Fe ×1 at 0.0002 0.0001 0.9989; neighbours 6 O at 2.13 Å
Fe ×1 at 0.9986 0.1973 0.0082; neighbours 6 O at 1.98–2.10 Å
Fe ×1 at 0.0011 0.8125 0.8018; neighbours 6 O at 2.00–2.08 Å
Fe ×1 at 0.0006 0.9880 0.1848; neighbours 6 O at 1.99–2.07 Å
Fe ×1 at 0.9975 0.3811 0.0000; neighbours 6 O at 2.02–2.08 Å
Fe ×1 at 0.0008 0.6185 0.6187; neighbours 6 O at 2.01–2.08 Å
Fe ×1 at 0.0017 0.0004 0.3821; neighbours 6 O at 2.02–2.07 Å
Fe ×1 at 0.4998 0.2108 0.1983; neighbours 6 O at 1.98–2.05 Å
Fe ×1 at 0.5013 0.9914 0.7898; neighbours 6 O at 1.96–2.07 Å
Fe ×1 at 0.4995 0.7995 0.0089; neighbours 6 O at 1.95–2.10 Å
Fe ×1 at 0.4993 0.4132 0.2184; neighbours 6 O at 2.14–2.18 Å
Fe ×1 at 0.5008 0.8061 0.5881; neighbours 6 O at 2.15–2.19 Å
Fe ×1 at 0.4999 0.7792 0.1937; neighbours 6 O at 2.15–2.17 Å
Fe ×1 at 0.4925 0.1813 0.7832; neighbours 7 O at 2.05–2.49 Å
Fe ×1 at 0.5026 0.1905 0.3747; neighbours 6 O at 2.07–2.34 Å
Fe ×1 at 0.5032 0.6071 0.8215; neighbours 7 O at 2.07–2.44 Å
Fe ×1 at 0.4988 0.5837 0.1905; neighbours 6 O at 1.90–2.54 Å
Fe ×1 at 0.5002 0.5998 0.4194; neighbours 6 O at 1.92–2.30 Å
Fe ×1 at 0.5010 0.8133 0.3965; neighbours 6 O at 1.92–2.44 Å
Fe ×1 at 0.4954 0.3901 0.8148; neighbours 6 O at 1.89–2.33 Å
Fe ×1 at 0.5039 0.1910 0.5759; neighbours 6 O at 1.89–2.45 Å
Fe ×1 at 0.5003 0.4263 0.6165; neighbours 6 O at 1.89–2.49 Å
Fe ×1 at 0.0004 0.4109 0.4231; neighbours 6 O at 1.93–2.10 Å
Fe ×1 at 0.0012 0.0061 0.5828; neighbours 6 O at 1.96–2.06 Å
Fe ×1 at 0.9983 0.5779 0.9955; neighbours 6 O at 1.95–2.07 Å
O ×1 at 0.4992 0.1203 0.0439; neighbours 5 Fe at 2.01–2.14 Å
O ×1 at 0.5013 0.9255 0.8793; neighbours 5 Fe at 2.02–2.13 Å
O ×1 at 0.5000 0.9533 0.0728; neighbours 5 Fe at 2.00–2.13 Å
O ×1 at 0.4981 0.2859 0.9988; neighbours 4 Fe at 2.01 Å
O ×1 at 0.5010 0.7139 0.7127; neighbours 4 Fe at 2.02 Å
O ×1 at 0.5012 0.0152 0.2917; neighbours 5 Fe at 2.04–2.27 Å
O ×1 at 0.4974 0.4784 0.9946; neighbours 6 Fe at 2.06–2.54 Å
O ×1 at 0.5005 0.5195 0.5173; neighbours 6 Fe at 2.08–2.49 Å
O ×1 at 0.5019 0.0017 0.4824; neighbours 6 Fe at 2.06–2.45 Å
O ×1 at 0.9996 0.2909 0.1695; neighbours 5 Fe at 2.05–2.15 Å
O ×1 at 0.0009 0.8802 0.7098; neighbours 5 Fe at 2.07–2.15 Å
O ×1 at 0.9999 0.8320 0.1232; neighbours 5 Fe at 2.03–2.15 Å
O ×1 at 0.0012 0.0997 0.8577; neighbours 5 Fe at 1.98–2.49 Å
O ×1 at 0.0001 0.1389 0.2344; neighbours 5 Fe at 1.99–2.34 Å
O ×1 at 0.9994 0.7581 0.9001; neighbours 5 Fe at 2.00–2.44 Å
O ×1 at 0.9985 0.4724 0.1553; neighbours 5 Fe at 2.02–2.14 Å
O ×1 at 0.0007 0.6827 0.5270; neighbours 5 Fe at 2.02–2.15 Å
O ×1 at 0.0008 0.8451 0.3163; neighbours 5 Fe at 2.02–2.15 Å
O ×1 at 0.9946 0.3062 0.8426; neighbours 5 Fe at 2.04–2.17 Å
O ×1 at 0.0029 0.1595 0.4650; neighbours 5 Fe at 2.06–2.18 Å
O ×1 at 0.0023 0.5412 0.6973; neighbours 5 Fe at 2.01–2.16 Å
O ×1 at 0.5000 0.6660 0.3371; neighbours 3 Fe at 1.90–1.92 Å
O ×1 at 0.4999 0.3347 0.6699; neighbours 3 Fe at 1.89 Å
O ×1 at 0.5001 0.3135 0.3476; neighbours 4 Fe at 1.96–2.07 Å
O ×1 at 0.5015 0.0259 0.6794; neighbours 4 Fe at 1.96–2.05 Å
O ×1 at 0.4985 0.6561 0.9779; neighbours 4 Fe at 1.95–2.07 Å
O ×1 at 0.9998 0.4877 0.3440; neighbours 5 Fe at 2.01–2.18 Å
O ×1 at 0.0013 0.8530 0.5087; neighbours 5 Fe at 1.98–2.19 Å
O ×1 at 0.9988 0.6551 0.1484; neighbours 5 Fe at 1.98–2.17 Å
O ×1 at 0.0044 0.1585 0.6461; neighbours 5 Fe at 1.98–2.41 Å
O ×1 at 0.9996 0.3614 0.5203; neighbours 3 Fe at 1.92 Å
O ×1 at 0.9959 0.4914 0.8432; neighbours 5 Fe at 1.98–2.41 Å
Volume 557.5 Å³ per formula unit, formation energy -87.92 eV per formula unit

---

### Fe13O14
Space group P1 (No. 1), 27 atoms in the conventional cell
Cell: a = 6.700 Å, b = 6.726 Å, c = 6.747 Å, α = 73.05 °, β = 73.37 °, γ = 73.76 °
Fe ×1 at 0.5003 0.5002 0.5020; neighbours 6 O at 2.01–2.13 Å
Fe ×1 at 0.2792 0.5741 0.1342; neighbours 6 O at 1.99–2.10 Å
Fe ×1 at 0.5767 0.1341 0.2757; neighbours 6 O at 2.05–2.20 Å
Fe ×1 at 0.7871 0.0760 0.6670; neighbours 6 O at 2.02–2.22 Å
Fe ×1 at 0.2159 0.9333 0.3377; neighbours 6 O at 2.02–2.23 Å
Fe ×1 at 0.8626 0.7288 0.4246; neighbours 6 O at 2.03–2.21 Å
Fe ×1 at 0.0685 0.6643 0.7824; neighbours 6 O at 2.02–2.29 Å
Fe ×1 at 0.1325 0.2751 0.5759; neighbours 6 O at 2.04–2.20 Å
Fe ×1 at 0.3322 0.2050 0.9271; neighbours 6 O at 2.02–2.25 Å
Fe ×1 at 0.4323 0.8659 0.7178; neighbours 6 O at 2.06–2.19 Å
Fe ×1 at 0.6689 0.7843 0.0745; neighbours 6 O at 2.06–2.20 Å
Fe ×1 at 0.7262 0.4210 0.8650; neighbours 6 O at 2.02–2.22 Å
Fe ×1 at 0.9240 0.3355 0.2133; neighbours 6 O at 2.01–2.23 Å
O ×1 at 0.7427 0.7549 0.7527; neighbours 6 Fe at 2.06–2.17 Å
O ×1 at 0.0369 0.3499 0.8779; neighbours 5 Fe at 2.02–2.15 Å
O ×1 at 0.2508 0.2644 0.2410; neighbours 6 Fe at 2.04–2.19 Å
O ×1 at 0.3408 0.8641 0.0499; neighbours 5 Fe at 1.99–2.19 Å
O ×1 at 0.5348 0.8037 0.4016; neighbours 6 Fe at 2.01–2.20 Å
O ×1 at 0.5882 0.4681 0.1927; neighbours 6 Fe at 2.06–2.22 Å
O ×1 at 0.8048 0.4117 0.5322; neighbours 6 Fe at 2.01–2.23 Å
O ×1 at 0.8810 0.0387 0.3532; neighbours 5 Fe at 2.01–2.14 Å
O ×1 at 0.1301 0.9582 0.6526; neighbours 5 Fe at 2.02–2.19 Å
O ×1 at 0.1965 0.5912 0.4525; neighbours 6 Fe at 2.05–2.29 Å
O ×1 at 0.3999 0.5337 0.8226; neighbours 6 Fe at 2.09–2.25 Å
O ×1 at 0.4669 0.1962 0.5915; neighbours 6 Fe at 2.01–2.22 Å
O ×1 at 0.6469 0.1173 0.9641; neighbours 5 Fe at 2.02–2.12 Å
O ×1 at 0.9734 0.6502 0.1184; neighbours 5 Fe at 1.99–2.15 Å
Volume 272.2 Å³ per formula unit, formation energy -38.30 eV per formula unit